Polymorphs of CsSnSe3 (calculated, ±0.8 kcal/mol)

A) P-1, 166.1 Å³ per formula unit, relative energy 0.0 kcal/mol; a = 7.098 Å, b = 7.163 Å, c = 7.954 Å, α = 95.4 °, β = 115.4 °, γ = 109.0 °
   Cs (0.232, 0.195, 0.864): 11 Se at 3.60–4.70 Å
   Sn (0.223, 0.513, 0.427): 5 Se at 2.52–2.76 Å
   Se (0.667, 0.789, 0.562): 2 Sn at 2.52–2.76 Å, 3 Cs at 3.62–4.29 Å
   Se (0.185, 0.625, 0.118): 1 Se at 2.39 Å, 1 Sn at 2.58 Å, 4 Cs at 3.64–4.70 Å
   Se (0.229, 0.702, 0.716): 2 Sn at 2.54–2.69 Å, 4 Cs at 3.60–4.67 Å
B) P-1, 167.7 Å³ per formula unit, relative energy 0.0 kcal/mol; a = 7.099 Å, b = 7.279 Å, c = 7.940 Å, α = 97.5 °, β = 115.2 °, γ = 108.3 °
   Cs (0.232, 0.198, 0.857): 10 Se at 3.61–4.67 Å
   Sn (0.222, 0.511, 0.426): 5 Se at 2.52–2.77 Å
   Se (0.668, 0.786, 0.571): 2 Sn at 2.52–2.77 Å, 3 Cs at 3.62–4.27 Å
   Se (0.186, 0.623, 0.123): 1 Se at 2.39 Å, 1 Sn at 2.58 Å, 3 Cs at 3.65–3.85 Å
   Se (0.229, 0.703, 0.721): 2 Sn at 2.54–2.69 Å, 4 Cs at 3.61–4.67 Å

---

Polymorphs of CsSrBr3 (±7 meV/atom)

a) P1, 204.9 Å³ per formula unit, relative energy 32 meV/atom
   Cs: 12 Br at 4.09–4.25 Å
   Sr: 6 Br at 2.94 Å
   Br: 2 Sr at 2.95 Å, 4 Cs at 4.12–4.22 Å
   Br: 2 Sr at 2.94 Å, 4 Cs at 4.09–4.25 Å
   Br: 2 Sr at 2.95 Å, 4 Cs at 4.13–4.21 Å
b) Cmcm, 189.0 Å³ per formula unit, relative energy 0 meV/atom
   Cs: 9 Br at 3.57–4.61 Å
   Sr: 6 Br at 2.99–3.05 Å
   Br: 2 Sr at 3.05 Å, 3 Cs at 3.67–3.77 Å
   Br: 2 Sr at 2.99 Å, 3 Cs at 3.57–4.61 Å
c) Pnma, 197.2 Å³ per formula unit, relative energy 2 meV/atom
   Cs: 9 Br at 3.59–4.60 Å
   Sr: 6 Br at 2.99–3.01 Å
   Br: 2 Sr at 3.01 Å, 3 Cs at 3.60–4.01 Å
   Br: 2 Sr at 2.99 Å, 3 Cs at 3.59–4.60 Å